Relaxed crystal structures (calculated, from a machine-learned potential, ±1.2 kcal/mol per atom)

### MgAlB4
Space group P6/mmm (No. 191), 6 atoms in the conventional cell
Cell: a = 3.029 Å, c = 6.719 Å
Mg ×1 at 0.0000 0.0000 0.5000; neighbours 12 B at 2.50 Å, 6 Mg at 3.03 Å
Al ×1 at 0.0000 0.0000 0.0000; neighbours 12 B at 2.35 Å
B ×4 at 0.6667 0.3333 0.2345; neighbours 3 B at 1.75 Å, 3 Al at 2.35 Å, 3 Mg at 2.50 Å
Volume 53.4 Å³ per formula unit, formation energy −24 kcal/mol

### PdH
Space group Fm-3m (No. 225), 8 atoms in the conventional cell
Cell: a = 4.065 Å
H ×4 at 0.0000 0.0000 0.5000; neighbours 6 Pd at 2.03 Å
Pd ×4 at 0.5000 0.0000 0.5000; neighbours 6 H at 2.03 Å
Volume 16.8 Å³ per formula unit, formation energy −2 kcal/mol

### LiFeSiO4
Space group Imma (No. 74), 28 atoms in the conventional cell
Cell: a = 5.528 Å, b = 5.817 Å, c = 7.801 Å
Li ×4 at 0.7500 0.7500 0.2500; neighbours 6 O at 1.99–2.08 Å
Fe ×4 at 0.5000 0.0000 0.0000; neighbours 6 O at 1.96–2.03 Å
Si ×4 at 0.5000 0.7500 0.6318; neighbours 4 O at 1.63–1.67 Å
O ×8 at 0.5000 0.9826 0.7484; neighbours 1 Si at 1.63 Å, 1 Fe at 1.96 Å, 2 Li at 2.08 Å
O ×8 at 0.7437 0.7500 0.5048; neighbours 1 Si at 1.67 Å, 1 Li at 1.99 Å, 2 Fe at 2.03 Å
Volume 62.7 Å³ per formula unit, formation energy −396 kcal/mol

### Ga2O3
Space group C2/m (No. 12), 20 atoms in the conventional cell
Cell: a = 12.209 Å, b = 3.029 Å, c = 5.782 Å, β = 103.79 °
Ga ×4 at 0.3411 0.0000 0.6858; neighbours 6 O at 1.93–2.07 Å
Ga ×4 at 0.4097 0.5000 0.2055; neighbours 4 O at 1.83–1.86 Å
O ×4 at 0.0036 0.5000 0.7435; neighbours 3 Ga at 1.83–1.93 Å
O ×4 at 0.3266 0.5000 0.4368; neighbours 4 Ga at 1.86–2.07 Å
O ×4 at 0.1645 0.0000 0.1089; neighbours 3 Ga at 1.83–1.94 Å
Volume 51.9 Å³ per formula unit, formation energy −263 kcal/mol